Crystal structures (calculated, from a machine-learned potential, ±3 kJ/mol per atom)

Pr2Zr2O7
Space group Fd-3m (No. 227), 88 atoms in the conventional cell, origin choice 2
Cell: a = 10.661 Å
Pr ×16 at 0.7500 0.5000 0.2500; neighbours 8 O at 2.31–2.58 Å
Zr ×16 at 0.5000 0.7500 0.7500; neighbours 6 O at 2.09 Å
O ×48 at 0.8750 0.3750 0.6654; neighbours 2 Zr at 2.09 Å, 2 Pr at 2.58 Å
O ×8 at 0.8750 0.8750 0.8750; neighbours 4 Pr at 2.31 Å
Volume 151.5 Å³ per formula unit, formation energy -4071 kJ/mol
Same arrangement of atoms: Er2Pt2O7, Er2Hf2O7, Nd2Hf2O7, Y2Mo2O7

PtO2
Space group Pa-3 (No. 205), 12 atoms in the conventional cell
Cell: a = 4.884 Å
Pt ×4 at 0.0000 0.0000 0.5000; neighbours 6 O at 2.00 Å
O ×8 at 0.6558 0.3442 0.8442; neighbours 3 Pt at 2.00 Å
Volume 29.1 Å³ per formula unit, formation energy -155 kJ/mol
Same arrangement of atoms: IrO2, OsO2, SiO2, MgF2

PtO
Space group P4_2/mmc (No. 131), 4 atoms in the conventional cell
Cell: a = 3.099 Å, c = 5.257 Å
Pt ×2 at 0.0000 0.5000 0.5000; neighbours 4 O at 2.03 Å
O ×2 at 0.0000 0.0000 0.7500; neighbours 4 Pt at 2.03 Å
Volume 25.2 Å³ per formula unit, formation energy -65 kJ/mol
Same arrangement of atoms: FeO